# LiMn2F6 polymorphs (calculated, machine-learned potential, ±1.4 kcal/mol)

a) Pc, 102.6 Å³ per formula unit, relative energy 1.8 kcal/mol; a = 4.665 Å, b = 4.674 Å, c = 10.363 Å, β = 114.7 °
   Li: 6 F at 1.91–2.18 Å
   Mn: 6 F at 1.87–2.18 Å
   F: 2 Mn at 1.87–2.18 Å, 1 Li at 1.91–2.18 Å

b) C2/m, 103.0 Å³ per formula unit, relative energy 1.6 kcal/mol; a = 6.746 Å, b = 6.423 Å, c = 9.519 Å, β = 93.1 °
   Li: 6 F at 1.89–2.31 Å
   Mn: 6 F at 1.85–2.21 Å
   F: 2 Mn at 1.85–2.21 Å, 1 Li at 1.89–2.31 Å

c) P1, 99.9 Å³ per formula unit, relative energy 0.0 kcal/mol; a = 4.637 Å, b = 8.549 Å, c = 8.640 Å, α = 61.0 °, β = 89.1 °, γ = 89.5 °
   Li: 6 F at 1.90–2.10 Å
   Mn: 6 F at 1.86–2.17 Å
   F: 1 Li at 1.90–2.10 Å, 2 Mn at 1.86–2.17 Å

d) P1, 106.5 Å³ per formula unit, relative energy 14.3 kcal/mol; a = 4.411 Å, b = 5.176 Å, c = 5.182 Å, α = 115.6 °, β = 92.3 °, γ = 90.8 °
   Li: 5 F at 1.93–2.24 Å
   Mn: 6 F at 1.84–2.16 Å
   F: 2 Mn at 1.84–2.16 Å, 0 to 1 Li at 1.93–2.24 Å

e) C2, 106.2 Å³ per formula unit, relative energy 14.3 kcal/mol; a = 5.485 Å, b = 8.795 Å, c = 4.404 Å, β = 92.0 °
   Li: 6 F at 1.93–2.35 Å
   Mn: 6 F at 1.86–2.15 Å
   F: 2 Mn at 1.86–2.15 Å, 1 Li at 1.93–2.35 Å

* * *

# LiMn2F9 polymorphs (±1.9 kcal/mol)

A) Cc, 140.5 Å³ per formula unit, energy above the lowest 9.5 kcal/mol
   Li: 6 F at 1.96–2.14 Å
   Mn: 6 F at 1.73–1.91 Å, 1 Mn at 2.66 Å
   F: 1 to 2 Mn at 1.73–1.91 Å, 0 to 1 Li at 1.96–2.14 Å

B) C2/c, 149.5 Å³ per formula unit, energy above the lowest 9.4 kcal/mol
   Li: 6 F at 1.97–2.03 Å
   Mn: 6 F at 1.73–1.91 Å, 1 Mn at 2.66 Å
   F: 1 to 2 Mn at 1.73–1.91 Å, 0 to 1 Li at 1.97–2.03 Å

C) P1, 155.4 Å³ per formula unit, energy above the lowest 13.2 kcal/mol
   Li: 5 to 6 F at 1.89–2.10 Å
   Mn: 6 F at 1.70–1.94 Å, 1 Mn at 2.66 Å
   F: 1 to 2 Mn at 1.70–1.94 Å, 0 to 1 Li at 1.89–2.10 Å

D) P-1, 143.3 Å³ per formula unit, energy above the lowest 0.0 kcal/mol
   Li: 6 F at 1.97–2.23 Å
   Mn: 6 F at 1.73–1.89 Å
   F: 1 to 2 Mn at 1.73–1.89 Å, 0 to 1 Li at 1.97–2.23 Å

* * *

# LiMn2Fe2P4O16 polymorphs (±4 kcal/mol)

1) P1, 276.0 Å³ per formula unit, relative energy 0.0 kcal/mol; a = 4.760 Å, b = 5.881 Å, c = 9.868 Å, α = 90.0 °, β = 92.0 °, γ = 90.2 °
   Li: 6 O at 2.00–2.28 Å
   Mn: 6 O at 1.84–2.32 Å
   Fe: 6 O at 1.88–2.19 Å
   P: 4 O at 1.48–1.58 Å
   O: 1 P at 1.48–1.58 Å, 0 to 2 Mn at 1.84–2.32 Å, 0 to 1 Li at 2.00–2.28 Å, 0 to 2 Fe at 1.88–2.19 Å
2) Pm, 277.1 Å³ per formula unit, relative energy 3.0 kcal/mol; a = 4.839 Å, b = 5.795 Å, c = 9.885 Å, β = 90.5 °
   Li: 4 O at 1.89–2.10 Å
   Mn: 6 O at 1.89–2.32 Å
   Fe: 6 O at 1.87–2.15 Å
   P: 4 O at 1.49–1.57 Å
   O: 1 P at 1.49–1.57 Å, 0 to 1 Li at 1.89–2.10 Å, 0 to 2 Mn at 1.89–2.32 Å, 0 to 2 Fe at 1.87–2.15 Å

* * *

# LiMn2HP2O8 polymorphs (±2 kcal/mol)

a) P-1, 173.9 Å³ per formula unit, energy above the lowest 2.4 kcal/mol; a = 5.218 Å, b = 8.247 Å, c = 8.579 Å, α = 92.3 °, β = 96.3 °, γ = 108.1 °
   Li: 5 O at 1.99–2.28 Å
   Mn: 4 to 6 O at 1.99–2.39 Å
   P: 4 O at 1.52–1.60 Å
   H: 1 O at 0.99 Å
   O: 1 P at 1.52–1.60 Å, 0 to 2 Mn at 1.99–2.39 Å, 0 to 1 Li at 1.99–2.28 Å, 0 to 1 H at 0.99 Å

b) P2_1, 159.7 Å³ per formula unit, energy above the lowest 0.0 kcal/mol; a = 4.954 Å, b = 8.765 Å, c = 7.603 Å, β = 104.7 °
   Li: 5 O at 2.01–2.22 Å
   Mn: 5 O at 2.03–2.33 Å
   P: 4 O at 1.51–1.61 Å
   H: 1 O at 1.03 Å
   O: 1 P at 1.51–1.61 Å, 1 to 2 Mn at 2.03–2.33 Å, 0 to 1 Li at 2.01–2.22 Å, 0 to 1 H at 1.03 Å